Relaxed crystal structures (computed, from a machine-learned potential, ±0.7 kcal/mol per atom)

Cu3Bi4I16
Space group Cm (No. 8), 46 atoms in the conventional cell
Cell: a = 14.762 Å, b = 8.399 Å, c = 14.614 Å, β = 108.54 °
Cu ×2 at 0.6960 0.0000 0.0601
Cu ×2 at 0.9043 0.5000 0.3020
Cu ×2 at 0.7193 0.5000 0.0717
Bi ×2 at 0.9907 0.0000 0.9904
Bi ×2 at 0.7280 0.0000 0.7576
Bi ×4 at 0.7530 0.2542 0.4945
I ×2 at 0.6026 0.0000 0.8752
I ×2 at 0.8796 0.5000 0.6292
I ×4 at 0.8660 0.2622 0.8767
I ×4 at 0.6176 0.2586 0.6253
I ×2 at 0.6227 0.5000 0.3658
I ×2 at 0.6315 0.5000 0.8806
I ×2 at 0.8775 0.0000 0.1363
I ×4 at 0.8805 0.7662 0.3720
I ×2 at 0.8833 0.0000 0.6320
I ×4 at 0.6370 0.7448 0.1286
I ×2 at 0.6207 0.0000 0.3648
I ×2 at 0.8976 0.5000 0.1280
Volume 858.9 Å³ per formula unit, formation energy -171 kcal/mol

---

K2CuBiI6
Space group Fm-3m (No. 225), 40 atoms in the conventional cell
Cell: a = 11.648 Å
K ×8 at 0.2500 0.7500 0.2500
Cu ×4 at 0.0000 0.0000 0.5000
Bi ×4 at 0.0000 0.5000 0.5000
I ×24 at 0.2603 0.5000 0.5000
Volume 395.0 Å³ per formula unit, formation energy -187 kcal/mol

---

Rb2CuBiI6
Space group Fm-3m (No. 225), 40 atoms in the conventional cell
Cell: a = 11.669 Å
Rb ×8 at 0.7500 0.2500 0.7500
Cu ×4 at 0.0000 0.0000 0.0000
Bi ×4 at 0.5000 0.5000 0.5000
I ×24 at 0.7602 0.0000 0.0000
Volume 397.3 Å³ per formula unit, formation energy -200 kcal/mol

---

Cu15Bi4Se16I4
Space group Pm (No. 6), 39 atoms in the conventional cell
Cell: a = 9.529 Å, b = 4.086 Å, c = 22.602 Å, β = 90.28 °
Cu ×1 at 0.3713 0.0000 0.2958
Cu ×1 at 0.8629 0.0000 0.2091
Cu ×1 at 0.6297 0.5000 0.7039
Cu ×1 at 0.1373 0.5000 0.7920
Cu ×1 at 0.4714 0.0000 0.7358
Cu ×1 at 0.9706 0.0000 0.7591
Cu ×1 at 0.5267 0.5000 0.2645
Cu ×1 at 0.0301 0.5000 0.2422
Cu ×1 at 0.3520 0.0000 0.9070
Cu ×1 at 0.8505 0.0000 0.5914
Cu ×1 at 0.6494 0.5000 0.0935
Cu ×1 at 0.1502 0.5000 0.4120
Cu ×1 at 0.9596 0.0000 0.0319
Cu ×1 at 0.5314 0.5000 0.5235
Cu ×1 at 0.0403 0.5000 0.9689
Bi ×1 at 0.2852 0.0000 0.1246
Bi ×1 at 0.7789 0.0000 0.3822
Bi ×1 at 0.7152 0.5000 0.8753
Bi ×1 at 0.2176 0.5000 0.6185
Se ×1 at 0.4600 0.0000 0.5738
Se ×1 at 0.9604 0.0000 0.9193
Se ×1 at 0.5532 0.5000 0.4186
Se ×1 at 0.0395 0.5000 0.0815
Se ×1 at 0.0408 0.0000 0.6572
Se ×1 at 0.5373 0.0000 0.8394
Se ×1 at 0.9622 0.5000 0.3437
Se ×1 at 0.4628 0.5000 0.1605
Se ×1 at 0.1658 0.0000 0.2314
Se ×1 at 0.6614 0.0000 0.2729
Se ×1 at 0.8345 0.5000 0.7683
Se ×1 at 0.3367 0.5000 0.7274
Se ×1 at 0.1414 0.0000 0.8452
Se ×1 at 0.6359 0.0000 0.6498
Se ×1 at 0.8591 0.5000 0.1557
Se ×1 at 0.3624 0.5000 0.3511
I ×1 at 0.1780 0.0000 0.4820
I ×1 at 0.6820 0.0000 0.0218
I ×1 at 0.8156 0.5000 0.5211
I ×1 at 0.3181 0.5000 0.9784
Volume 879.9 Å³ per formula unit, formation energy -252 kcal/mol

---

Cu4BiSe4I
Space group Pnma (No. 62), 40 atoms in the conventional cell
Cell: a = 9.582 Å, b = 4.109 Å, c = 22.697 Å
Cu ×4 at 0.6468 0.2500 0.0925
Cu ×4 at 0.5400 0.2500 0.5314
Cu ×4 at 0.6433 0.2500 0.7055
Cu ×4 at 0.5254 0.2500 0.2615
Bi ×4 at 0.7170 0.2500 0.8764
Se ×4 at 0.9598 0.2500 0.3408
Se ×4 at 0.8403 0.2500 0.7707
Se ×4 at 0.5388 0.2500 0.4195
Se ×4 at 0.8562 0.2500 0.1537
I ×4 at 0.8170 0.2500 0.5217
Volume 223.4 Å³ per formula unit, formation energy -66 kcal/mol

---

K3Cu2Bi5S10
Space group Pnnm (No. 58), 40 atoms in the conventional cell
Cell: a = 14.132 Å, b = 17.638 Å, c = 4.018 Å
K ×4 at 0.9743 0.2462 0.5000
K ×2 at 0.5000 0.0000 0.5000
Cu ×4 at 0.2169 0.2454 0.0000
Bi ×4 at 0.7191 0.4028 0.0000
Bi ×4 at 0.2307 0.3982 0.5000
Bi ×2 at 0.5000 0.5000 0.5000
S ×4 at 0.8017 0.2693 0.0000
S ×4 at 0.1212 0.9420 0.5000
S ×4 at 0.6606 0.9635 0.0000
S ×4 at 0.4067 0.6410 0.5000
S ×4 at 0.1168 0.3514 0.0000
Volume 500.7 Å³ per formula unit, formation energy -284 kcal/mol